## Crystal structures (computed, from a machine-learned potential, ±0.05 eV per atom)

### InTaS2
Space group P6_3/mmc (No. 194), 8 atoms in the conventional cell
Cell: a = 3.314 Å, c = 16.640 Å
Ta ×2 at 0.0000 0.0000 0.2500
In ×2 at 0.0000 0.0000 0.5000
S ×4 at 0.3333 0.6667 0.3439
Volume 79.1 Å³ per formula unit, formation energy -3.90 eV per formula unit

---

### Na5InNb3Si5PO24
Space group P1 (No. 1), 117 atoms in the conventional cell
Cell: a = 8.910 Å, b = 8.915 Å, c = 21.970 Å, α = 90.09 °, β = 90.24 °, γ = 119.93 °
Na: neighbours 6 to 8 O at 2.25–3.04 Å
Nb: neighbours 6 O at 1.87–2.12 Å
In: neighbours 6 O at 2.04–2.25 Å
Si: neighbours 4 O at 1.57–1.68 Å
P: neighbours 4 O at 1.51–1.57 Å
O: neighbours 0 to 1 Si at 1.57–1.68 Å, 0 to 1 In at 2.04–2.25 Å, 0 to 3 Na at 2.25–3.04 Å, 0 to 1 P at 1.51–1.57 Å, 0 to 1 Nb at 1.87–2.12 Å
Volume 504.1 Å³ per formula unit, formation energy -108.03 eV per formula unit

---

### K2CuFeC6N6
Space group P-1 (No. 2), 16 atoms in the conventional cell
Cell: a = 6.850 Å, b = 7.031 Å, c = 7.040 Å, α = 61.13 °, β = 88.91 °, γ = 61.51 °
K ×2 at 0.7320 0.5452 0.2284
Fe ×1 at 0.5000 0.0000 0.5000
Cu ×1 at 0.0000 0.0000 0.0000
C ×2 at 0.3349 0.9115 0.7105
C ×2 at 0.2781 0.3536 0.3777
C ×2 at 0.6716 0.9943 0.7099
N ×2 at 0.8587 0.4291 0.6950
N ×2 at 0.7643 0.1394 0.1545
N ×2 at 0.2247 0.0102 0.1565
Volume 250.9 Å³ per formula unit, formation energy -0.50 eV per formula unit

---

### LiMnO2
Space group C2/c (No. 15), 16 atoms in the conventional cell
Cell: a = 3.095 Å, b = 4.872 Å, c = 9.988 Å, β = 98.77 °
Li ×4 at 0.5000 0.8437 0.7500
Mn ×4 at 0.2500 0.7500 0.0000
O ×8 at 0.2618 0.9296 0.3878
Volume 37.2 Å³ per formula unit, formation energy -8.62 eV per formula unit